Relaxed crystal structures (calculated, machine-learned potential, ±5 kJ/mol per atom)

Ca2Al3HSi3O13
Space group Pnma (No. 62), 88 atoms in the conventional cell
Cell: a = 16.160 Å, b = 5.519 Å, c = 9.982 Å
Ca ×4; neighbours 10 O at 2.31–3.03 Å
Ca ×4; neighbours 9 O at 2.25–2.89 Å
Al ×4; neighbours 6 O at 1.77–2.07 Å
Al ×8; neighbours 6 O at 1.83–1.97 Å
Si ×4; neighbours 4 O at 1.62–1.66 Å
Si ×4; neighbours 4 O at 1.59–1.62 Å
Si ×4; neighbours 4 O at 1.57–1.65 Å
H ×4; neighbours 1 O at 0.98 Å
O ×4; neighbours 1 H at 0.98 Å, 2 Al at 1.83 Å, 1 Ca at 3.03 Å
O ×4; neighbours 2 Si at 1.62 Å, 2 Ca at 2.89 Å
O ×4; neighbours 1 Si at 1.59 Å, 1 Al at 1.77 Å, 2 Ca at 3.00 Å
O ×4; neighbours 1 Si at 1.57 Å, 2 Ca at 2.25–2.31 Å
O ×4; neighbours 1 Si at 1.66 Å, 2 Al at 1.91 Å, 1 Ca at 2.53 Å
O ×4; neighbours 1 Si at 1.65 Å, 2 Al at 1.89 Å, 1 Ca at 2.55 Å
O ×4; neighbours 3 Al at 1.82 Å
O ×8; neighbours 1 Si at 1.62 Å, 1 Al at 1.85 Å, 2 Ca at 2.41–2.43 Å
O ×8; neighbours 1 Si at 1.62 Å, 1 Al at 1.95 Å, 2 Ca at 2.49–2.79 Å
O ×8; neighbours 1 Si at 1.65 Å, 2 Al at 1.97–2.07 Å, 1 Ca at 2.51 Å
Volume 222.6 Å³ per formula unit, formation energy -6954 kJ/mol

MgMn6O10F2
Space group P1 (No. 1), 19 atoms in the conventional cell
Cell: a = 4.991 Å, b = 5.597 Å, c = 7.328 Å, α = 81.55 °, β = 84.52 °, γ = 80.79 °
Mg ×1; neighbours 5 O at 1.92–2.10 Å, 1 F at 1.93 Å
Mn ×1; neighbours 5 O at 1.88–2.05 Å
Mn ×1; neighbours 4 O at 1.87–1.97 Å, 1 F at 2.05 Å
Mn ×1; neighbours 5 O at 1.90–2.30 Å
Mn ×1; neighbours 4 O at 1.85–1.98 Å, 2 F at 2.11–2.18 Å
Mn ×1; neighbours 5 O at 1.79–1.92 Å, 1 F at 1.98 Å, 1 Mn at 2.70 Å
Mn ×1; neighbours 5 O at 1.75–1.96 Å, 1 F at 2.03 Å, 1 Mn at 2.70 Å
O ×1; neighbours 3 Mn at 1.85–2.30 Å
O ×1; neighbours 3 Mn at 1.79–2.05 Å
O ×1; neighbours 3 Mn at 1.93–1.96 Å, 1 Mg at 2.07 Å
O ×1; neighbours 3 Mn at 1.91–1.98 Å, 1 Mg at 2.06 Å
O ×1; neighbours 3 Mn at 1.87–1.91 Å
O ×1; neighbours 3 Mn at 1.93–1.98 Å, 1 Mg at 2.10 Å
O ×1; neighbours 3 Mn at 1.88–1.92 Å
O ×1; neighbours 3 Mn at 1.92–1.97 Å, 1 Mg at 2.07 Å
O ×1; neighbours 2 Mn at 1.75–1.90 Å
O ×1; neighbours 2 Mn at 1.85–1.90 Å, 1 Mg at 1.92 Å
F ×1; neighbours 1 Mg at 1.93 Å, 2 Mn at 2.03–2.18 Å
F ×1; neighbours 3 Mn at 1.98–2.11 Å
Volume 199.3 Å³ per formula unit, formation energy -3913 kJ/mol

Ca4Al6SO16
Space group I-4 (No. 82), 54 atoms in the conventional cell
Cell: a = 9.212 Å, c = 9.277 Å
Ca ×8; neighbours 6 O at 2.29–2.98 Å
Al ×8; neighbours 4 O at 1.74 Å
Al ×2; neighbours 4 O at 1.76 Å
Al ×2; neighbours 4 O at 1.73 Å
S ×2; neighbours 4 O at 1.47 Å
O ×8; neighbours 2 Al at 1.73–1.74 Å, 2 Ca at 2.34–2.61 Å
O ×8; neighbours 2 Al at 1.74 Å, 1 Ca at 2.31 Å
O ×8; neighbours 2 Al at 1.74 Å, 2 Ca at 2.33–2.98 Å
O ×8; neighbours 1 S at 1.47 Å, 1 Ca at 2.29 Å
Volume 393.7 Å³ per formula unit, formation energy -8438 kJ/mol

ZnCo2O4
Space group Cmc2_1 (No. 36), 28 atoms in the conventional cell
Cell: a = 2.795 Å, b = 9.168 Å, c = 9.396 Å
Zn ×4; neighbours 6 O at 1.97–2.25 Å
Co ×4; neighbours 6 O at 1.89–1.98 Å
Co ×4; neighbours 6 O at 1.88–1.98 Å
O ×4; neighbours 3 Co at 1.88 Å, 2 Zn at 2.24 Å
O ×4; neighbours 3 Co at 1.90 Å, 2 Zn at 2.25 Å
O ×4; neighbours 4 Co at 1.98 Å
O ×4; neighbours 2 Co at 1.89 Å, 2 Zn at 1.97 Å
Volume 60.2 Å³ per formula unit, formation energy -896 kJ/mol

AgBiTi2O6
Space group P1 (No. 1), 10 atoms in the conventional cell
Cell: a = 5.453 Å, b = 5.458 Å, c = 5.513 Å, α = 118.41 °, β = 119.33 °, γ = 91.26 °
Ti ×1; neighbours 6 O at 1.77–2.25 Å
Ti ×1; neighbours 6 O at 1.77–2.24 Å
Ag ×1; neighbours 5 O at 2.37–2.69 Å
Bi ×1; neighbours 8 O at 2.19–2.89 Å
O ×1; neighbours 2 Ti at 1.77–2.25 Å, 1 Ag at 2.49 Å, 2 Bi at 2.70–2.89 Å
O ×1; neighbours 2 Ti at 1.77–2.24 Å, 1 Ag at 2.52 Å, 2 Bi at 2.78–2.80 Å
O ×1; neighbours 2 Ti at 2.02 Å, 1 Bi at 2.19 Å, 1 Ag at 2.37 Å
O ×1; neighbours 2 Ti at 1.90 Å, 1 Bi at 2.61 Å, 1 Ag at 2.62 Å
O ×1; neighbours 2 Ti at 1.92–2.05 Å, 1 Bi at 2.21 Å
O ×1; neighbours 2 Ti at 1.93–2.06 Å, 1 Bi at 2.21 Å, 1 Ag at 2.69 Å
Volume 118.6 Å³ per formula unit, formation energy -2197 kJ/mol

C7NSeF5
Space group P2_1/c (No. 14), 112 atoms in the conventional cell
Cell: a = 9.604 Å, b = 5.846 Å, c = 28.677 Å, β = 98.83 °
C ×4; neighbours 2 C at 1.39 Å, 1 Se at 1.91 Å
C ×4; neighbours 1 F at 1.33 Å, 2 C at 1.38 Å
C ×4; neighbours 1 F at 1.32 Å, 2 C at 1.39 Å
C ×4; neighbours 1 F at 1.33 Å, 2 C at 1.39 Å
C ×4; neighbours 1 N at 1.16 Å, 1 Se at 1.86 Å
C ×4; neighbours 1 F at 1.32 Å, 2 C at 1.39 Å
C ×4; neighbours 2 C at 1.39 Å, 1 Se at 1.91 Å
C ×4; neighbours 1 F at 1.33 Å, 2 C at 1.39 Å
C ×4; neighbours 1 N at 1.16 Å, 1 Se at 1.86 Å
C ×4; neighbours 1 F at 1.33 Å, 2 C at 1.38 Å
C ×4; neighbours 1 F at 1.33 Å, 2 C at 1.38 Å
C ×4; neighbours 1 F at 1.33 Å, 2 C at 1.38 Å
C ×4; neighbours 1 F at 1.33 Å, 2 C at 1.39 Å
C ×4; neighbours 1 F at 1.33 Å, 2 C at 1.39 Å
Se ×4; neighbours 2 C at 1.86–1.91 Å
Se ×4; neighbours 2 C at 1.86–1.91 Å
N ×4; neighbours 1 C at 1.16 Å
N ×4; neighbours 1 C at 1.16 Å
F ×4; neighbours 1 C at 1.33 Å
F ×4; neighbours 1 C at 1.33 Å
F ×4; neighbours 1 C at 1.32 Å
F ×4; neighbours 1 C at 1.33 Å
F ×4; neighbours 1 C at 1.33 Å
F ×4; neighbours 1 C at 1.32 Å
F ×4; neighbours 1 C at 1.33 Å
F ×4; neighbours 1 C at 1.33 Å
F ×4; neighbours 1 C at 1.33 Å
F ×4; neighbours 1 C at 1.33 Å
Volume 198.9 Å³ per formula unit, formation energy -636 kJ/mol

MoWTeSe2S
Space group P3m1 (No. 156), 12 atoms in the conventional cell
Cell: a = 3.295 Å, c = 35.914 Å
Te ×1; neighbours 3 Mo at 2.68 Å, 6 Te at 3.29 Å
Te ×1; neighbours 3 Mo at 2.68 Å, 6 Te at 3.29 Å
Mo ×1; neighbours 6 Se at 2.52 Å
Mo ×1; neighbours 6 Te at 2.68 Å, 6 Mo at 3.29 Å
W ×1; neighbours 6 Se at 2.53 Å
W ×1; neighbours 6 S at 2.44 Å
Se ×1; neighbours 3 Mo at 2.52 Å
Se ×1; neighbours 3 W at 2.53 Å
Se ×1; neighbours 3 Mo at 2.53 Å
Se ×1; neighbours 3 W at 2.53 Å
S ×1; neighbours 3 W at 2.44 Å
S ×1; neighbours 3 W at 2.44 Å
Volume 168.8 Å³ per formula unit, formation energy -345 kJ/mol

Na2MgGd2Ti2O8
Space group C2 (No. 5), 30 atoms in the conventional cell
Cell: a = 5.617 Å, b = 5.542 Å, c = 11.609 Å, β = 93.11 °
Na ×4; neighbours 6 O at 2.19–2.66 Å
Gd ×4; neighbours 9 O at 2.19–3.14 Å
Mg ×2; neighbours 4 O at 1.99–2.23 Å
Ti ×4; neighbours 6 O at 1.97–2.14 Å
O ×4; neighbours 1 Ti at 2.13 Å, 5 Gd at 2.19–3.14 Å
O ×4; neighbours 2 Mg at 1.99–2.23 Å, 1 Ti at 2.14 Å, 3 Na at 2.24–2.30 Å
O ×4; neighbours 2 Ti at 1.99 Å, 1 Na at 2.19 Å, 2 Gd at 2.33–2.42 Å
O ×4; neighbours 2 Ti at 1.97 Å, 2 Gd at 2.51 Å, 2 Na at 2.64–2.66 Å
Volume 180.4 Å³ per formula unit, formation energy -4195 kJ/mol